LaNi4Al polymorphs (computed, from a machine-learned potential, ±4 kJ/mol)

A) P-6m2, 90.0 Å³ per formula unit, energy above the lowest 27.1 kJ/mol
   La: 15 Ni at 2.99–3.23 Å, 3 Al at 2.99 Å, 2 La at 3.87 Å
   Al: 9 Ni at 2.46–2.99 Å, 3 La at 2.99 Å
   Ni: 6 Ni at 2.43 Å, 3 La at 2.99 Å, 3 Al at 2.99 Å
   Ni: 6 Ni at 2.43–2.63 Å, 2 Al at 2.46 Å, 4 La at 3.23 Å

B) Cmmm, 89.3 Å³ per formula unit, energy above the lowest 0.0 kJ/mol
   La: 14 Ni at 2.84–3.21 Å, 4 Al at 3.28 Å, 8 La at 4.05–5.16 Å
   Al: 8 Ni at 2.48 Å, 4 La at 3.28 Å
   Ni: 2 Al at 2.48 Å, 7 Ni at 2.50–2.94 Å, 3 La at 2.84–2.95 Å
   Ni: 2 Al at 2.50 Å, 6 Ni at 2.50–2.58 Å, 4 La at 3.21 Å


La3Al polymorphs (±0.6 kcal/mol)

A) P6_3/mmc, 122.2 Å³ per formula unit, energy above the lowest 0.0 kcal/mol
   La: 12 La at 3.31–4.84 Å, 4 Al at 3.34–3.59 Å
   Al: 12 La at 3.34–3.59 Å
B) Pm-3m, 123.0 Å³ per formula unit, energy above the lowest 1.4 kcal/mol
   La: 14 La at 3.52–4.97 Å, 4 Al at 3.52 Å
   Al: 12 La at 3.52 Å


CaLaAl3O7 polymorphs (±1.9 kcal/mol)

a) Cmm2, 155.2 Å³ per formula unit, relative energy 0.8 kcal/mol
   Ca: 8 O at 2.41–2.95 Å
   La: 8 O at 2.42–2.82 Å
   Al: 4 O at 1.73–1.76 Å
   O: 1 to 2 Al at 1.73–1.76 Å, 0 to 2 Ca at 2.41–2.95 Å, 0 to 2 La at 2.42–2.82 Å

b) P2_1, 155.5 Å³ per formula unit, relative energy 0.0 kcal/mol
   Ca: 8 O at 2.38–3.06 Å
   La: 8 O at 2.44–2.75 Å
   Al: 4 O at 1.73–1.78 Å
   O: 1 to 2 Al at 1.73–1.78 Å, 0 to 2 Ca at 2.38–3.06 Å, 0 to 2 La at 2.44–2.75 Å


Relaxed crystal structures (±1.2 kcal/mol per atom)

LaPrAl4
Space group F-43m (No. 216), 24 atoms in the conventional cell
Cell: a = 8.062 Å
La ×4 at 0.0000 0.0000 0.0000; neighbours 12 Al at 3.34 Å, 4 Pr at 3.49 Å
Pr ×4 at 0.7500 0.2500 0.2500; neighbours 12 Al at 3.34 Å, 4 La at 3.49 Å
Al ×16 at 0.6248 0.6248 0.3752; neighbours 6 Al at 2.85 Å, 3 Pr at 3.34 Å, 3 La at 3.34 Å
Volume 131.0 Å³ per formula unit, formation energy -76 kcal/mol

---

LaPt3Al2
Space group P6/mmm (No. 191), 6 atoms in the conventional cell
Cell: a = 5.586 Å, c = 3.950 Å
La ×1 at 0.0000 0.0000 0.0000; neighbours 6 Al at 3.23 Å, 12 Pt at 3.42 Å, 2 La at 3.95 Å
Al ×2 at 0.3333 0.6667 0.0000; neighbours 6 Pt at 2.55 Å, 3 La at 3.23 Å
Pt ×3 at 0.5000 0.0000 0.5000; neighbours 4 Al at 2.55 Å, 4 Pt at 2.79 Å, 4 La at 3.42 Å
Volume 106.7 Å³ per formula unit, formation energy -151 kcal/mol

---

LaRhAl
Space group Pnma (No. 62), 24 atoms in the conventional cell
Cell: a = 7.202 Å, b = 4.242 Å, c = 16.241 Å
La ×4 at 0.5220 0.2500 0.7799; neighbours 6 Rh at 2.80–4.04 Å, 6 Al at 3.27–3.37 Å, 6 La at 3.70–4.24 Å
La ×4 at 0.6565 0.2500 0.5600; neighbours 6 Rh at 2.95–4.05 Å, 6 Al at 3.18–3.39 Å, 6 La at 3.66–4.24 Å
Al ×4 at 0.6525 0.2500 0.3526; neighbours 4 Rh at 2.63–2.90 Å, 1 Al at 2.90 Å, 7 La at 3.27–3.39 Å
Al ×4 at 0.5047 0.2500 0.0607; neighbours 4 Rh at 2.63–2.74 Å, 3 Al at 2.90 Å, 5 La at 3.18–3.35 Å
Rh ×4 at 0.7689 0.2500 0.1818; neighbours 3 Al at 2.74–2.90 Å, 6 La at 2.95–3.05 Å
Rh ×4 at 0.7178 0.2500 0.9291; neighbours 5 Al at 2.63–2.66 Å, 6 La at 2.80–4.05 Å
Volume 62.0 Å³ per formula unit, formation energy -54 kcal/mol


Mg14LaBO16 polymorphs (±7 meV/atom)

a) P1, 345.3 Å³ per formula unit, relative energy 0 meV/atom; a = 4.106 Å, b = 8.298 Å, c = 10.167 Å, α = 86.0 °, β = 87.8 °, γ = 88.9 °
   La: 6 O at 2.18–3.02 Å
   Mg: 3 to 6 O at 1.96–2.42 Å
   B: 2 O at 1.38–1.42 Å
   O: 2 to 6 Mg at 1.96–2.42 Å, 0 to 2 La at 2.18–3.02 Å, 0 to 1 B at 1.38–1.42 Å

b) Cm, 325.3 Å³ per formula unit, relative energy 30 meV/atom; a = 12.430 Å, b = 12.452 Å, c = 4.203 Å, β = 90.1 °
   La: 6 O at 2.18–2.40 Å
   Mg: 5 to 6 O at 1.94–2.43 Å
   B: 1 O at 1.33 Å
   O: 2 to 6 Mg at 1.94–2.43 Å, 0 to 2 La at 2.18–2.40 Å, 0 to 1 B at 1.33 Å


LaBSiO5 polymorphs

1) P3_1, 91.1 Å³ per formula unit, energy above the lowest 0 meV/atom
   La: 10 O at 2.41–3.37 Å
   Si: 4 O at 1.60–1.66 Å
   B: 4 O at 1.44–1.50 Å
   O: 1 Si at 1.60 Å, 2 La at 2.41–2.55 Å
   O: 1 Si at 1.60 Å, 2 La at 2.41–2.55 Å
   O: 1 B at 1.50 Å, 1 Si at 1.66 Å, 2 La at 2.67–2.70 Å
   O: 1 B at 1.49 Å, 1 Si at 1.65 Å, 2 La at 2.60–2.76 Å
   O: 2 B at 1.44 Å, 2 La at 2.57–3.37 Å

2) P3_121, 90.5 Å³ per formula unit, energy above the lowest 1 meV/atom
   La: 10 O at 2.38–2.82 Å
   Si: 4 O at 1.60–1.65 Å
   B: 4 O at 1.45–1.49 Å
   O: 1 Si at 1.60 Å, 2 La at 2.38–2.57 Å
   O: 2 B at 1.45 Å, 2 La at 2.82 Å
   O: 1 B at 1.49 Å, 1 Si at 1.65 Å, 2 La at 2.66–2.76 Å


Mg6LaBO8 polymorphs (±10 kJ/mol)

A) Cm, 186.5 Å³ per formula unit, relative energy 13.8 kJ/mol
   La: 5 O at 2.49–2.66 Å
   Mg: 4 to 6 O at 1.95–2.27 Å
   B: 3 O at 1.37–1.40 Å
   O: 3 to 6 Mg at 1.95–2.27 Å, 0 to 2 La at 2.49–2.66 Å, 0 to 1 B at 1.37–1.40 Å

B) P1, 174.7 Å³ per formula unit, relative energy 0.0 kJ/mol
   La: 6 O at 2.29–2.90 Å, 1 B at 2.71 Å
   Mg: 5 to 6 O at 1.98–2.31 Å
   B: 2 O at 1.38–1.42 Å, 1 La at 2.71 Å
   O: 1 to 6 Mg at 1.98–2.31 Å, 0 to 2 La at 2.29–2.90 Å, 0 to 1 B at 1.38–1.42 Å


Mg6LaB polymorphs (±7 meV/atom)

1) Amm2, 180.6 Å³ per formula unit, relative energy 104 meV/atom; a = 4.637 Å, b = 5.739 Å, c = 13.575 Å
   La (0.000, 0.000, 0.198): 2 B at 3.15 Å, 14 Mg at 3.20–3.88 Å, 2 La at 4.64 Å
   Mg (0.000, 0.252, 0.446): 1 B at 2.56 Å, 8 Mg at 2.84–3.47 Å, 2 La at 3.66–3.71 Å
   Mg (0.500, 0.739, 0.080): 2 B at 2.71 Å, 6 Mg at 2.74–3.26 Å, 2 La at 3.20 Å
   Mg (0.500, 0.000, 0.362): 8 Mg at 2.96–3.26 Å, 2 La at 3.21 Å
   Mg (0.500, 0.500, 0.288): 8 Mg at 3.04–3.47 Å, 4 La at 3.88 Å
   B (0.000, 0.500, 0.102): 6 Mg at 2.56–2.71 Å, 2 La at 3.15 Å
2) Pm, 178.4 Å³ per formula unit, relative energy 0 meV/atom; a = 6.639 Å, b = 3.429 Å, c = 8.040 Å, β = 102.9 °
   La (0.748, 0.500, 0.540): 2 B at 2.78 Å, 12 Mg at 3.26–4.35 Å, 2 La at 3.43 Å
   Mg (0.902, 0.500, 0.181): 2 B at 2.51 Å, 9 Mg at 3.08–3.43 Å, 1 La at 3.26 Å
   Mg (0.426, 0.500, 0.129): 2 B at 2.41 Å, 10 Mg at 2.99–3.44 Å, 1 La at 3.51 Å
   Mg (0.286, 0.500, 0.691): 9 Mg at 3.00–3.44 Å, 2 La at 3.51–3.54 Å
   Mg (0.623, 0.000, 0.904): 9 Mg at 2.98–3.43 Å, 2 La at 3.65 Å
   Mg (0.073, 0.000, 0.912): 9 Mg at 2.98–3.43 Å, 2 La at 3.70 Å
   Mg (0.278, 0.000, 0.383): 8 Mg at 3.00–3.43 Å, 4 La at 3.54–4.35 Å
   B (0.665, 0.000, 0.261): 4 Mg at 2.41–2.51 Å, 2 La at 2.78 Å


Relaxed crystal structures (±0.05 eV/atom)

### LaB6
Space group Pm-3m (No. 221), 7 atoms in the conventional cell
Cell: a = 4.139 Å
La ×1 at 0.0000 0.0000 0.0000
B ×6 at 0.8002 0.5000 0.5000
Volume 70.9 Å³ per formula unit, formation energy -0.570 eV/atom

### Mg6LaB
Space group Amm2 (No. 38), 16 atoms in the conventional cell
Cell: a = 4.637 Å, b = 5.739 Å, c = 13.575 Å
La ×2 at 0.0000 0.0000 0.1983
Mg ×4 at 0.0000 0.2522 0.4462
Mg ×4 at 0.5000 0.7389 0.0797
Mg ×2 at 0.5000 0.0000 0.3615
Mg ×2 at 0.5000 0.5000 0.2879
B ×2 at 0.0000 0.5000 0.1019
Volume 180.6 Å³ per formula unit, formation energy 0.205 eV/atom

### Mg14LaBO16
Space group P1 (No. 1), 32 atoms in the conventional cell
Cell: a = 4.106 Å, b = 8.298 Å, c = 10.167 Å, α = 85.99 °, β = 87.78 °, γ = 88.94 °
La ×1 at 0.9571 0.9782 0.0246
Mg ×1 at 0.9973 0.0059 0.5256
Mg ×1 at 0.0026 0.4920 0.5000
Mg ×1 at 0.4929 0.6957 0.9251
Mg ×1 at 0.4820 0.3431 0.0379
Mg ×1 at 0.5051 0.7510 0.5089
Mg ×1 at 0.4948 0.2480 0.5183
Mg ×1 at 0.5088 0.0189 0.3037
Mg ×1 at 0.5347 0.5301 0.2733
Mg ×1 at 0.4799 0.9892 0.7423
Mg ×1 at 0.4793 0.4780 0.6991
Mg ×1 at 0.0231 0.7633 0.3118
Mg ×1 at 0.0115 0.2747 0.2842
Mg ×1 at 0.9913 0.7274 0.7182
Mg ×1 at 0.9674 0.2425 0.7621
B ×1 at 0.0092 0.5531 0.0046
O ×1 at 0.0142 0.0141 0.2663
O ×1 at 0.0319 0.5217 0.3005
O ×1 at 0.9815 0.9867 0.7266
O ×1 at 0.9794 0.4808 0.7020
O ×1 at 0.5236 0.7757 0.2951
O ×1 at 0.5082 0.2644 0.2402
O ×1 at 0.4914 0.7237 0.7213
O ×1 at 0.4725 0.2362 0.7177
O ×1 at 0.4658 0.9291 0.9434
O ×1 at 0.7096 0.5423 0.0704
O ×1 at 0.4993 0.0041 0.5036
O ×1 at 0.5033 0.4977 0.4982
O ×1 at 0.0012 0.6979 0.9213
O ×1 at 0.8786 0.2314 0.9608
O ×1 at 0.0048 0.7580 0.5098
O ×1 at 0.9975 0.2451 0.4829
Volume 345.3 Å³ per formula unit, formation energy -2.857 eV/atom


LaB3O6 polymorphs (±7 meV/atom)

A) P2_1/c, 89.7 Å³ per formula unit, energy above the lowest 0 meV/atom; a = 4.222 Å, b = 11.680 Å, c = 7.276 Å, β = 91.2 °
   La: 12 O at 2.44–3.31 Å
   B: 4 O at 1.44–1.54 Å
   O: 1 to 3 B at 1.44–1.54 Å, 1 to 3 La at 2.44–3.31 Å
B) C2/c, 104.0 Å³ per formula unit, energy above the lowest 15 meV/atom; a = 9.883 Å, b = 8.131 Å, c = 6.472 Å, β = 126.9 °
   La: 10 O at 2.42–2.79 Å
   B: 3 to 4 O at 1.33–1.49 Å
   O: 1 to 2 B at 1.33–1.49 Å, 1 to 2 La at 2.42–2.79 Å